Relaxed crystal structures (computed, ±5 kJ/mol per atom)

### DyOs2
Space group P6_3/mmc (No. 194), 12 atoms in the conventional cell
Cell: a = 5.284 Å, c = 8.768 Å
Dy ×4 at 0.3333 0.6667 0.4345; neighbours 12 Os at 3.10–3.14 Å, 4 Dy at 3.24–3.26 Å
Os ×2 at 0.0000 0.0000 0.5000; neighbours 6 Os at 2.70 Å, 6 Dy at 3.10 Å
Os ×6 at 0.8287 0.1713 0.2500; neighbours 6 Os at 2.57–2.72 Å, 6 Dy at 3.10–3.14 Å
Volume 53.0 Å³ per formula unit, formation energy −86 kJ/mol
Same arrangement of atoms: WFe2, ThMn2, HfRe2, TaCr2

### Sc2CuIn
Space group P4/mmm (No. 123), 4 atoms in the conventional cell
Cell: a = 4.769 Å, c = 3.466 Å
Sc ×2 at 0.0000 0.5000 0.5000; neighbours 4 In at 2.95 Å, 4 Cu at 2.95 Å, 6 Sc at 3.37–3.47 Å
In ×1 at 0.5000 0.5000 0.0000; neighbours 8 Sc at 2.95 Å, 4 Cu at 3.37 Å, 2 In at 3.47 Å
Cu ×1 at 0.0000 0.0000 0.0000; neighbours 8 Sc at 2.95 Å, 4 In at 3.37 Å
Volume 78.8 Å³ per formula unit, formation energy −130 kJ/mol
Same arrangement of atoms: Ti2WZn, Sc2CoGa, Ta2ReNi, Hf2IrZn

### MgMoW2Te2Se2S2
Space group P1 (No. 1), 10 atoms in the conventional cell
Cell: a = 3.303 Å, b = 3.303 Å, c = 33.114 Å, α = 87.90 °, β = 87.70 °, γ = 60.00 °
Mg ×1 at 0.2629 0.1829 0.2483; neighbours 1 S at 2.73 Å, 1 Te at 3.10 Å
Te ×1 at 0.3231 0.2288 0.0405; neighbours 3 Mo at 2.68 Å, 6 Te at 3.30 Å
Te ×1 at 0.2898 0.2036 0.1545; neighbours 3 Mo at 2.68 Å, 1 Mg at 3.10 Å, 6 Te at 3.30 Å
Mo ×1 at 0.6398 0.5495 0.0975; neighbours 6 Te at 2.68 Å, 6 Mo at 3.30 Å
W ×1 at 0.1703 0.1119 0.5659; neighbours 6 Se at 2.53 Å
W ×1 at 0.8918 0.8214 0.3767; neighbours 6 S at 2.43 Å
Se ×1 at 0.8517 0.7897 0.5157; neighbours 3 W at 2.53 Å
Se ×1 at 0.8223 0.7674 0.6162; neighbours 3 W at 2.53 Å
S ×1 at 0.2117 0.1446 0.4224; neighbours 3 W at 2.43 Å
S ×1 at 0.2385 0.1649 0.3309; neighbours 3 W at 2.44 Å, 1 Mg at 2.73 Å
Volume 312.5 Å³ per formula unit, formation energy −449 kJ/mol

### Si3F
Space group Fm-3m (No. 225), 16 atoms in the conventional cell
Cell: a = 5.953 Å
Si ×8 at 0.2500 0.2500 0.7500; neighbours 4 Si at 2.58 Å
Si ×4 at 0.0000 0.0000 0.5000; neighbours 8 Si at 2.58 Å
F ×4 at 0.0000 0.5000 0.5000
Volume 52.7 Å³ per formula unit, formation energy −38 kJ/mol

### W20Sb3O60
Space group Fmm2 (No. 42), 332 atoms in the conventional cell
Cell: a = 15.043 Å, b = 20.297 Å, c = 14.954 Å
Sb ×4 at 0.5000 0.5000 0.5815; neighbours 2 O at 2.04 Å
Sb ×8 at 0.2636 0.0000 0.1683; neighbours 2 O at 2.05 Å
W ×8 at 0.5000 0.8384 0.7356; neighbours 6 O at 1.78–2.08 Å
W ×8 at 0.2498 0.0000 0.8885; neighbours 6 O at 1.81–2.09 Å
W ×4 at 0.5000 0.0000 0.8596; neighbours 6 O at 1.79–2.11 Å
W ×8 at 0.5000 0.8368 0.9901; neighbours 6 O at 1.77–2.08 Å
W ×8 at 0.5000 0.6586 0.9877; neighbours 6 O at 1.78–2.05 Å
W ×16 at 0.2497 0.8412 0.0117; neighbours 6 O at 1.83–2.04 Å
W ×16 at 0.7500 0.8389 0.7596; neighbours 6 O at 1.79–2.04 Å
W ×8 at 0.5000 0.6535 0.7393; neighbours 6 O at 1.82–2.05 Å
W ×4 at 0.5000 0.5000 0.8756; neighbours 6 O at 1.87–1.93 Å
O ×8 at 0.1269 0.5000 0.3776; neighbours 2 W at 1.86–1.91 Å
O ×16 at 0.1248 0.6581 0.7493; neighbours 2 W at 1.89 Å
O ×16 at 0.1252 0.8426 0.7485; neighbours 2 W at 1.89 Å
O ×8 at 0.5000 0.5682 0.2835; neighbours 2 W at 1.79–2.03 Å
O ×8 at 0.5000 0.8237 0.8733; neighbours 2 W at 1.77–2.08 Å
O ×8 at 0.6247 0.0000 0.8743; neighbours 2 W at 1.89 Å
O ×8 at 0.5000 0.8210 0.3718; neighbours 2 W at 1.78–2.05 Å
O ×16 at 0.2515 0.9327 0.9679; neighbours 2 W at 1.81–1.97 Å
O ×8 at 0.5000 0.9326 0.4609; neighbours 2 W at 1.87–1.89 Å
O ×8 at 0.5000 0.5616 0.4736; neighbours 1 Sb at 2.04 Å, 2 W at 2.08–2.11 Å
O ×16 at 0.3750 0.8419 0.0015; neighbours 2 W at 1.89 Å
O ×16 at 0.3743 0.8419 0.5006; neighbours 2 W at 1.87–1.90 Å
O ×8 at 0.7500 0.7500 0.5312; neighbours 2 W at 1.87 Å
O ×8 at 0.5000 0.7502 0.0249; neighbours 2 W at 1.83–1.94 Å
O ×8 at 0.5000 0.8694 0.1218; neighbours 2 W at 1.82–2.08 Å
O ×8 at 0.5000 0.8633 0.6216; neighbours 2 W at 1.78–2.05 Å
O ×16 at 0.2497 0.8680 0.6287; neighbours 2 W at 1.83–2.04 Å
O ×8 at 0.7500 0.7500 0.7263; neighbours 2 W at 1.87 Å
O ×8 at 0.5000 0.7485 0.7208; neighbours 2 W at 1.84–1.95 Å
O ×16 at 0.7476 0.5614 0.7762; neighbours 2 W at 2.04–2.09 Å, 1 Sb at 2.05 Å
O ×8 at 0.5000 0.9335 0.2830; neighbours 2 W at 1.88–1.93 Å
O ×16 at 0.7500 0.6758 0.8773; neighbours 2 W at 1.79–2.04 Å
Volume 1141.4 Å³ per formula unit, formation energy −16766 kJ/mol

### TmPS
Space group Pnma (No. 62), 24 atoms in the conventional cell
Cell: a = 5.255 Å, b = 5.226 Å, c = 16.384 Å
Tm ×4 at 0.4847 0.2500 0.3624; neighbours 5 S at 2.72–2.84 Å, 4 P at 3.01 Å
Tm ×4 at 0.0139 0.2500 0.6453; neighbours 5 S at 2.69–2.79 Å, 4 P at 2.86–3.02 Å
P ×8 at 0.2882 0.4667 0.9976; neighbours 2 P at 2.25 Å, 4 Tm at 2.86–3.03 Å
S ×4 at 0.4859 0.2500 0.1888; neighbours 5 Tm at 2.71–2.84 Å
S ×4 at 0.0109 0.2500 0.8155; neighbours 5 Tm at 2.69–2.79 Å
Volume 56.2 Å³ per formula unit, formation energy −515 kJ/mol

Relaxed crystal structures (±0.05 eV/atom)

### KZnP2O7
Space group Pmc2_1 (No. 26), 44 atoms in the conventional cell
Cell: a = 12.371 Å, b = 5.034 Å, c = 10.140 Å
K ×2; neighbours 10 O at 2.79–3.48 Å
K ×2; neighbours 10 O at 2.79–3.26 Å
Zn ×4; neighbours 4 O at 1.93 Å
P ×4; neighbours 4 O at 1.50–1.62 Å
P ×4; neighbours 4 O at 1.49–1.62 Å
O ×2; neighbours 2 P at 1.62 Å, 2 K at 2.96–3.48 Å
O ×4; neighbours 1 P at 1.51 Å, 1 Zn at 1.93 Å, 2 K at 3.04 Å
O ×4; neighbours 1 P at 1.55 Å, 2 K at 2.79–2.94 Å
O ×4; neighbours 1 P at 1.50 Å, 1 Zn at 1.93 Å
O ×4; neighbours 1 P at 1.49 Å, 1 Zn at 1.93 Å
O ×4; neighbours 1 P at 1.55 Å, 2 K at 2.79–2.98 Å
O ×4; neighbours 1 P at 1.51 Å, 1 Zn at 1.93 Å, 2 K at 3.03 Å
O ×2; neighbours 2 P at 1.62 Å, 2 K at 3.04–3.26 Å
Volume 157.9 Å³ per formula unit, formation energy -2.182 eV/atom

### Na14Zn6Ti2Si5S7O48
Space group P1 (No. 1), 246 atoms in the conventional cell
Cell: a = 8.923 Å, b = 15.287 Å, c = 21.815 Å, α = 89.33 °, β = 89.87 °, γ = 89.43 °
Na: neighbours 5 to 9 O at 2.17–3.05 Å
Ti: neighbours 6 O at 1.74–2.31 Å
Zn: neighbours 4 to 5 O at 1.88–2.33 Å
Si: neighbours 4 O at 1.58–1.72 Å
S: neighbours 4 O at 1.45–1.52 Å
O: neighbours 0 to 1 S at 1.45–1.52 Å, 0 to 1 Zn at 1.88–2.33 Å, 0 to 4 Na at 2.17–3.05 Å, 0 to 1 Si at 1.58–1.72 Å, 0 to 1 Ti at 1.74–2.31 Å
Volume 991.8 Å³ per formula unit, formation energy -2.224 eV/atom

### HoAuSn
Space group P6_3mc (No. 186), 6 atoms in the conventional cell
Cell: a = 4.604 Å, c = 7.307 Å
Ho ×2; neighbours 6 Au at 2.96–3.54 Å, 6 Sn at 3.11–3.35 Å, 8 Ho at 3.65–4.60 Å
Sn ×2; neighbours 4 Au at 2.75–2.93 Å, 6 Ho at 3.11–3.35 Å
Au ×2; neighbours 4 Sn at 2.75–2.93 Å, 6 Ho at 2.96–3.54 Å
Volume 67.1 Å³ per formula unit, formation energy -0.917 eV/atom

### Sr6Mg7H26
Space group C2/m (No. 12), 78 atoms in the conventional cell
Cell: a = 18.020 Å, b = 5.576 Å, c = 11.458 Å, β = 128.41 °
Sr ×4; neighbours 10 H at 2.41–2.87 Å
Sr ×4; neighbours 12 H at 2.48–3.11 Å
Sr ×4; neighbours 12 H at 2.42–3.07 Å
Mg ×4; neighbours 6 H at 1.89–2.14 Å
Mg ×4; neighbours 6 H at 1.86–2.01 Å
Mg ×4; neighbours 6 H at 1.89–1.93 Å
Mg ×2; neighbours 6 H at 1.88–1.93 Å
H ×8; neighbours 1 Mg at 1.91 Å, 3 Sr at 2.41–2.57 Å
H ×8; neighbours 1 Mg at 1.92 Å, 3 Sr at 2.42–2.56 Å
H ×8; neighbours 2 Mg at 1.93–2.01 Å, 3 Sr at 2.58–3.07 Å
H ×8; neighbours 2 Mg at 1.89–1.93 Å, 2 Sr at 2.59–2.65 Å
H ×4; neighbours 1 Mg at 1.86 Å, 3 Sr at 2.43–2.87 Å
H ×4; neighbours 1 Mg at 1.90 Å, 4 Sr at 2.67–2.81 Å
H ×4; neighbours 2 Mg at 1.90 Å, 2 Sr at 2.63–3.11 Å
H ×4; neighbours 3 Mg at 1.89 Å
H ×4; neighbours 2 Mg at 1.88–2.14 Å, 3 Sr at 2.55–2.83 Å
Volume 451.1 Å³ per formula unit, formation energy -0.456 eV/atom

### BaLaCl5
Space group P2_1/c (No. 14), 28 atoms in the conventional cell
Cell: a = 5.442 Å, b = 15.266 Å, c = 10.423 Å, β = 103.96 °
Ba ×4; neighbours 8 Cl at 3.13–3.26 Å
La ×4; neighbours 7 Cl at 2.76–2.93 Å
Cl ×4; neighbours 1 La at 2.83 Å, 2 Ba at 3.17 Å
Cl ×4; neighbours 2 La at 2.84 Å, 1 Ba at 3.26 Å
Cl ×4; neighbours 2 La at 2.87–2.93 Å, 1 Ba at 3.14 Å
Cl ×4; neighbours 1 La at 2.82 Å, 2 Ba at 3.14–3.18 Å
Cl ×4; neighbours 1 La at 2.76 Å, 2 Ba at 3.13 Å
Volume 210.1 Å³ per formula unit, formation energy -2.791 eV/atom

### Nb2CrRe
Space group P4/mmm (No. 123), 4 atoms in the conventional cell
Cell: a = 4.446 Å, c = 3.144 Å
Nb ×2; neighbours 4 Cr at 2.72 Å, 4 Re at 2.72 Å, 6 Nb at 3.14 Å
Cr ×1; neighbours 8 Nb at 2.72 Å, 2 Cr at 3.14 Å, 4 Re at 3.14 Å
Re ×1; neighbours 8 Nb at 2.72 Å, 2 Re at 3.14 Å, 4 Cr at 3.14 Å
Volume 62.2 Å³ per formula unit, formation energy -0.151 eV/atom